Polymorphs of KBaEuWO6 (computed, machine-learned potential, ±7 meV/atom)

A) P4_2/mmc, 147.5 Å³ per formula unit, energy above the lowest 0 meV/atom; a = 5.929 Å, c = 8.392 Å
   K (0.000, 0.000, 0.250): 12 O at 2.97–3.01 Å
   Ba (0.500, 0.500, 0.750): 12 O at 2.93–2.97 Å
   Eu (0.500, 0.000, 0.500): 6 O at 2.27 Å
   W (0.500, 0.000, 0.000): 6 O at 1.92 Å
   O (0.277, 0.765, 0.000): 1 W at 1.92 Å, 1 Eu at 2.27 Å, 2 Ba at 2.93 Å, 2 K at 3.01 Å
   O (0.500, 0.000, 0.771): 1 W at 1.92 Å, 1 Eu at 2.28 Å, 2 Ba at 2.97 Å, 2 K at 2.97 Å

B) F-43m, 147.3 Å³ per formula unit, energy above the lowest 4 meV/atom; a = 8.383 Å
   K (0.750, 0.750, 0.250): 12 O at 2.97 Å
   Ba (0.750, 0.750, 0.750): 12 O at 2.97 Å
   Eu (0.500, 0.500, 0.000): 6 O at 2.27 Å
   W (0.500, 0.000, 0.000): 6 O at 1.92 Å
   O (0.771, 0.500, 0.000): 1 W at 1.92 Å, 1 Eu at 2.27 Å, 2 K at 2.97 Å, 2 Ba at 2.97 Å